# Isostructural Z2Ge3Se3, Z = Co, Rh and Ir, R-3 (No. 148) (calculated, ±3 kJ/mol per atom)

- Co2Ge3Se3: a 11.676 Å, c 14.331 Å, volume per formula unit 141.0 Å³, Z–Ge distance 2.31 Å, formation energy −314 kJ/mol
- Rh2Ge3Se3: a 12.015 Å, c 14.791 Å, volume per formula unit 154.1 Å³, Z–Ge distance 2.38 Å, formation energy −437 kJ/mol
- Ir2Ge3Se3: a 12.055 Å, c 14.844 Å, volume per formula unit 155.7 Å³, Z–Ge distance 2.38 Å, formation energy −398 kJ/mol

---

# Isostructural HgJ2O4, J = Al, Ga and In, Fd-3m (No. 227) (±0.03 eV per atom)

HgAl2O4: a 8.412 Å; volume per formula unit 74.4 Å³; J–O distance 1.94 Å; energy of formation -17.76 eV per formula unit. HgGa2O4: a 8.642 Å; volume per formula unit 80.7 Å³; J–O distance 2.01 Å; energy of formation -12.09 eV per formula unit. HgIn2O4: a 9.201 Å; volume per formula unit 97.4 Å³; J–O distance 2.17 Å; energy of formation -10.48 eV per formula unit.

---

# Isostructural MnR2O4, R = Ti, V, Cr, Fe and Co, Fd-3m (No. 227)

compound  a (Å)  volume per formula unit (Å³)  R–O distance (Å)  energy of formation (eV per formula unit)
MnTi2O4   8.578  78.9                          2.05              -19.85
MnV2O4    8.496  76.7                          2.02              -17.24
MnCr2O4   8.418  74.6                          1.99              -16.39
MnFe2O4   8.494  76.6                          2.02              -12.94
MnCo2O4   8.148  67.6                          1.91              -11.09

---

# Isostructural MnTi3A2P6O24, A = V, Fe, Co and Ni, R3 (No. 146) (±0.03 eV/atom)

compound       a (Å)  c (Å)   volume per formula unit (Å³)  energy of formation (eV/atom)
MnTi3V2P6O24   8.562  20.559  435.1                         -2.696
MnTi3Fe2P6O24  8.573  20.471  434.3                         -2.613
MnTi3Co2P6O24  8.554  20.429  431.5                         -2.587
MnTi3Ni2P6O24  8.543  20.276  427.2                         -2.572